## Crystal structures (calculated, ±5 kJ/mol per atom)

### MgH12Br2O12
Space group Pa-3 (No. 205), 108 atoms in the conventional cell
Cell: a = 10.221 Å
Mg ×4 at 0.0000 0.0000 0.0000
H ×24 at 0.2538 0.0389 0.4361
H ×24 at 0.5724 0.0415 0.2516
Br ×8 at 0.2393 0.7393 0.7607
O ×24 at 0.9643 0.0301 0.8032
O ×24 at 0.6673 0.1565 0.1582
Volume 267.0 Å³ per formula unit, formation energy -2535 kJ/mol
Same arrangement of atoms: CoH12Br2O12, NiH12Cl2O12

### MgH12Br2O6
Space group C2/m (No. 12), 42 atoms in the conventional cell
Cell: a = 10.178 Å, b = 7.190 Å, c = 6.230 Å, β = 92.55 °
Mg ×2 at 0.0000 0.5000 0.0000
H ×4 at 0.2319 0.5000 0.2509
H ×8 at 0.0178 0.2054 0.2746
H ×8 at 0.8827 0.3026 0.3102
H ×4 at 0.2646 0.5000 0.0078
Br ×4 at 0.3163 0.5000 0.6091
O ×4 at 0.1937 0.5000 0.1056
O ×8 at 0.9548 0.2947 0.2146
Volume 227.7 Å³ per formula unit, formation energy -2564 kJ/mol

### MgZn2H12Br6O6
Space group Immm (No. 71), 54 atoms in the conventional cell
Cell: a = 7.644 Å, b = 10.162 Å, c = 10.690 Å
Mg ×2 at 0.0000 0.5000 0.5000
Zn ×4 at 0.5000 0.5000 0.8484
H ×16 at 0.7618 0.1611 0.9283
H ×8 at 0.0000 0.5776 0.2566
Br ×4 at 0.7424 0.5000 0.0000
Br ×8 at 0.5000 0.3104 0.7168
O ×8 at 0.6877 0.1450 0.0000
O ×4 at 0.0000 0.5000 0.3089
Volume 415.2 Å³ per formula unit, formation energy -3219 kJ/mol

### MnH4Br2O2
Space group C2/m (No. 12), 18 atoms in the conventional cell
Cell: a = 7.690 Å, b = 8.957 Å, c = 3.864 Å, β = 98.50 °
Mn ×2 at 0.0000 0.0000 0.5000
H ×8 at 0.4215 0.1978 0.3477
Br ×4 at 0.7524 0.0000 0.9408
O ×4 at 0.5000 0.7377 0.5000
Volume 131.6 Å³ per formula unit, formation energy -1042 kJ/mol

### H4NBr
Space group P4/nmm (No. 129), 12 atoms in the conventional cell, origin choice 2
Cell: a = 5.677 Å, c = 4.020 Å
H ×8 at 0.7500 0.1019 0.8524
Br ×2 at 0.7500 0.7500 0.5205
N ×2 at 0.7500 0.2500 0.0000
Volume 64.8 Å³ per formula unit, formation energy -326 kJ/mol
Same arrangement of atoms: H4NI

### H5NBrO
Space group P2_1/c (No. 14), 32 atoms in the conventional cell
Cell: a = 6.368 Å, b = 7.355 Å, c = 7.242 Å, β = 105.69 °
H ×4 at 0.8495 0.2192 0.3837
H ×4 at 0.7522 0.0879 0.5051
H ×4 at 0.6321 0.0173 0.1961
H ×4 at 0.4823 0.6695 0.5952
H ×4 at 0.3023 0.4015 0.4860
Br ×4 at 0.1545 0.3968 0.7423
N ×4 at 0.5713 0.5572 0.5699
O ×4 at 0.7118 0.1673 0.3919
Volume 81.6 Å³ per formula unit, formation energy -496 kJ/mol